# Crystal structures (computed, ±1.2 kcal/mol per atom)

Ag2ZnSiO4
Space group Pc (No. 7), 16 atoms in the conventional cell
Cell: a = 5.412 Å, b = 5.484 Å, c = 8.736 Å, β = 127.59 °
Zn ×2 at 0.0098 0.3088 0.5037; neighbours 4 O at 1.94–1.96 Å
Si ×2 at 0.2611 0.1902 0.2543; neighbours 4 O at 1.63 Å
Ag ×2 at 0.5147 0.6978 0.5038; neighbours 4 O at 2.31–2.41 Å
Ag ×2 at 0.7508 0.8058 0.2514; neighbours 4 O at 2.33–2.47 Å
O ×2 at 0.5915 0.7896 0.7882; neighbours 1 Si at 1.63 Å, 1 Zn at 1.94 Å, 2 Ag at 2.31–2.47 Å
O ×2 at 0.3041 0.2925 0.4447; neighbours 1 Si at 1.63 Å, 1 Zn at 1.95 Å, 2 Ag at 2.33–2.41 Å
O ×2 at 0.1479 0.0940 0.7199; neighbours 1 Si at 1.63 Å, 1 Zn at 1.95 Å, 2 Ag at 2.32–2.39 Å
O ×2 at 0.9973 0.6505 0.5631; neighbours 1 Si at 1.64 Å, 1 Zn at 1.96 Å, 2 Ag at 2.34 Å
Volume 102.7 Å³ per formula unit, formation energy -318 kcal/mol

WSi2
Space group P6_222 (No. 180), 9 atoms in the conventional cell
Cell: a = 4.598 Å, c = 6.557 Å
Si ×6 at 0.8366 0.6731 0.5000; neighbours 3 Si at 2.54–2.60 Å, 5 W at 2.56–2.68 Å
W ×3 at 0.0000 0.5000 0.1667; neighbours 10 Si at 2.56–2.68 Å, 4 W at 3.17 Å
Volume 40.0 Å³ per formula unit, formation energy -16 kcal/mol


Mn8O13F3
Space group P1 (No. 1), 24 atoms in the conventional cell
Cell: a = 4.852 Å, b = 6.923 Å, c = 7.023 Å, α = 101.88 °, β = 90.40 °, γ = 90.59 °
Mn ×1 at 0.7271 0.0680 0.4335; neighbours 5 O at 1.79–1.95 Å, 1 F at 1.99 Å, 2 Mn at 2.81 Å
Mn ×1 at 0.2592 0.4162 0.0781; neighbours 5 O at 1.91–2.00 Å, 1 F at 2.15 Å
Mn ×1 at 0.7618 0.0722 0.9363; neighbours 5 O at 1.80–1.94 Å, 1 F at 1.96 Å
Mn ×1 at 0.2832 0.4396 0.5669; neighbours 4 O at 1.79–1.90 Å, 2 F at 1.97 Å, 1 Mn at 2.82 Å
Mn ×1 at 0.7625 0.5906 0.4236; neighbours 5 O at 1.88–2.02 Å, 1 F at 2.12 Å, 1 Mn at 2.82 Å
Mn ×1 at 0.2449 0.9161 0.0849; neighbours 5 O at 1.92–2.03 Å, 1 F at 2.15 Å
Mn ×1 at 0.2263 0.9372 0.5661; neighbours 5 O at 1.80–1.91 Å, 1 F at 1.97 Å, 2 Mn at 2.81 Å
Mn ×1 at 0.7412 0.5715 0.9345; neighbours 5 O at 1.80–1.94 Å, 1 F at 1.98 Å
O ×1 at 0.0801 0.1641 0.0561; neighbours 3 Mn at 1.80–1.95 Å
O ×1 at 0.5790 0.0582 0.1731; neighbours 3 Mn at 1.91–1.95 Å
O ×1 at 0.9060 0.0615 0.6776; neighbours 3 Mn at 1.88–1.94 Å
O ×1 at 0.4272 0.6635 0.0531; neighbours 3 Mn at 1.80–1.94 Å
O ×1 at 0.9293 0.5542 0.1645; neighbours 3 Mn at 1.88–1.97 Å
O ×1 at 0.4107 0.1817 0.5610; neighbours 3 Mn at 1.88–1.91 Å
O ×1 at 0.4414 0.4436 0.3387; neighbours 3 Mn at 1.79–2.00 Å
O ×1 at 0.0943 0.6778 0.5590; neighbours 3 Mn at 1.89 Å
O ×1 at 0.5918 0.5627 0.6753; neighbours 3 Mn at 1.80–2.00 Å
O ×1 at 0.0463 0.9392 0.3416; neighbours 3 Mn at 1.80–2.03 Å
O ×1 at 0.5466 0.8419 0.4380; neighbours 3 Mn at 1.79–2.02 Å
O ×1 at 0.5864 0.3195 0.9389; neighbours 3 Mn at 1.90–1.92 Å
O ×1 at 0.9150 0.8213 0.9406; neighbours 3 Mn at 1.90–1.92 Å
F ×1 at 0.9407 0.3156 0.4398; neighbours 3 Mn at 1.98–2.12 Å
F ×1 at 0.0732 0.4415 0.8065; neighbours 3 Mn at 1.97–2.15 Å
F ×1 at 0.4257 0.9425 0.8123; neighbours 3 Mn at 1.96–2.15 Å
Volume 230.8 Å³ per formula unit, formation energy -1095 kcal/mol

---

Al2FeO4
Space group C2/m (No. 12), 196 atoms in the conventional cell
Cell: a = 10.007 Å, b = 5.694 Å, c = 32.985 Å, β = 94.79 °
Al ×4 at 0.9755 0.5000 0.9436; neighbours 4 O at 1.77–1.82 Å
Al ×4 at 0.1387 0.0000 0.9262; neighbours 6 O at 1.88–1.95 Å
Al ×2 at 0.0000 0.0000 0.0000; neighbours 6 O at 1.81–2.00 Å
Al ×8 at 0.9652 0.2484 0.1440; neighbours 6 O at 1.88–1.97 Å
Al ×4 at 0.7172 0.0000 0.1436; neighbours 6 O at 1.89–2.00 Å
Al ×8 at 0.6795 0.2501 0.2859; neighbours 6 O at 1.91 Å
Al ×4 at 0.0728 0.5000 0.2147; neighbours 6 O at 1.91 Å
Al ×4 at 0.9294 0.5000 0.2859; neighbours 6 O at 1.91–1.92 Å
Al ×8 at 0.8927 0.7500 0.4287; neighbours 6 O at 1.90–1.92 Å
Al ×4 at 0.7861 0.5000 0.3573; neighbours 6 O at 1.91 Å
Al ×4 at 0.6427 0.5000 0.4287; neighbours 6 O at 1.91 Å
Al ×2 at 0.0000 0.0000 0.5000; neighbours 6 O at 1.91 Å
Fe ×4 at 0.6980 0.5000 0.0876; neighbours 4 O at 1.94–2.02 Å
Fe ×4 at 0.7500 0.7500 0.0000; neighbours 6 O at 1.96–2.19 Å
Fe ×4 at 0.9115 0.0000 0.2333; neighbours 4 O at 1.96 Å
Fe ×4 at 0.1249 0.5000 0.3751; neighbours 4 O at 1.97 Å
Fe ×4 at 0.8382 0.5000 0.5178; neighbours 4 O at 1.97 Å
Fe ×4 at 0.7333 0.5000 0.1962; neighbours 4 O at 1.98 Å
Fe ×4 at 0.0520 0.0000 0.6604; neighbours 4 O at 1.97 Å
O ×4 at 0.8071 0.5000 0.9561; neighbours 2 Al at 1.77–1.88 Å, 2 Fe at 2.14 Å
O ×4 at 0.6622 0.5000 0.0287; neighbours 1 Al at 1.81 Å, 3 Fe at 1.94 Å
O ×8 at 0.0633 0.7656 0.9607; neighbours 3 Al at 1.82–2.00 Å, 1 Fe at 2.19 Å
O ×4 at 0.0190 0.0000 0.1114; neighbours 3 Al at 1.88–1.92 Å, 1 Fe at 2.02 Å
O ×8 at 0.8003 0.7749 0.1118; neighbours 3 Al at 1.89–1.93 Å, 1 Fe at 2.00 Å
O ×4 at 0.8898 0.0000 0.1735; neighbours 3 Al at 1.91 Å, 1 Fe at 1.96 Å
O ×4 at 0.7302 0.0000 0.2520; neighbours 3 Al at 1.91 Å, 1 Fe at 1.97 Å
O ×8 at 0.1313 0.2807 0.1762; neighbours 3 Al at 1.90 Å, 1 Fe at 1.98 Å
O ×8 at 0.0136 0.2788 0.2528; neighbours 3 Al at 1.91 Å, 1 Fe at 1.97 Å
O ×4 at 0.0382 0.5000 0.1115; neighbours 4 Al at 1.81–2.00 Å
O ×4 at 0.1038 0.5000 0.3151; neighbours 3 Al at 1.91 Å, 1 Fe at 1.97 Å
O ×4 at 0.9159 0.5000 0.1774; neighbours 3 Al at 1.90–1.91 Å, 1 Fe at 1.98 Å
O ×4 at 0.9438 0.5000 0.3946; neighbours 3 Al at 1.91 Å, 1 Fe at 1.97 Å
O ×8 at 0.8456 0.2786 0.3191; neighbours 3 Al at 1.91 Å, 1 Fe at 1.98 Å
O ×4 at 0.7550 0.5000 0.2565; neighbours 3 Al at 1.91 Å, 1 Fe at 1.98 Å
O ×4 at 0.8170 0.5000 0.4578; neighbours 3 Al at 1.91 Å, 1 Fe at 1.97 Å
O ×8 at 0.7266 0.2786 0.3954; neighbours 3 Al at 1.91 Å, 1 Fe at 1.97 Å
O ×4 at 0.1283 0.0000 0.3199; neighbours 3 Al at 1.91 Å, 1 Fe at 1.97 Å
O ×4 at 0.6572 0.5000 0.5374; neighbours 3 Al at 1.90 Å, 1 Fe at 1.97 Å
O ×8 at 0.0589 0.7786 0.4619; neighbours 3 Al at 1.91 Å, 1 Fe at 1.98 Å
O ×4 at 0.0304 0.0000 0.6005; neighbours 3 Al at 1.91 Å, 1 Fe at 1.97 Å
Volume 66.9 Å³ per formula unit, formation energy -469 kcal/mol

---

K3Nb2S11
Space group C2/c (No. 15), 128 atoms in the conventional cell
Cell: a = 35.396 Å, b = 7.812 Å, c = 12.073 Å, β = 101.01 °
K ×8 at 0.8829 0.7272 0.1713; neighbours 11 S at 3.18–3.95 Å
K ×8 at 0.7914 0.3463 0.2416; neighbours 10 S at 3.21–3.69 Å
K ×8 at 0.5330 0.3181 0.5908; neighbours 9 S at 3.20–3.82 Å
Nb ×8 at 0.5819 0.7010 0.4260; neighbours 7 S at 2.23–2.87 Å
Nb ×8 at 0.6774 0.7147 0.5828; neighbours 7 S at 2.21–2.89 Å
S ×8 at 0.8353 0.0960 0.4449; neighbours 1 S at 2.07 Å, 1 Nb at 2.48 Å, 2 K at 3.23–3.29 Å
S ×8 at 0.5493 0.8008 0.5775; neighbours 1 S at 2.09 Å, 1 Nb at 2.47 Å, 3 K at 3.35–3.82 Å
S ×8 at 0.8684 0.4528 0.9482; neighbours 1 S at 2.08 Å, 2 Nb at 2.45–2.87 Å, 3 K at 3.40–3.75 Å
S ×8 at 0.5445 0.5147 0.8492; neighbours 1 Nb at 2.23 Å, 4 K at 3.29–3.43 Å
S ×8 at 0.7657 0.8640 0.4991; neighbours 1 S at 2.10 Å, 1 Nb at 2.48 Å, 2 K at 3.21–3.33 Å
S ×8 at 0.8166 0.5066 0.5019; neighbours 1 S at 2.08 Å, 1 Nb at 2.43 Å, 3 K at 3.34–3.39 Å
S ×8 at 0.9623 0.5575 0.5716; neighbours 1 S at 2.09 Å, 1 Nb at 2.45 Å, 3 K at 3.20–3.95 Å
S ×8 at 0.8809 0.9600 0.4036; neighbours 1 S at 2.07 Å, 2 Nb at 2.51–2.55 Å, 2 K at 3.35–3.49 Å
S ×8 at 0.8598 0.8589 0.6464; neighbours 1 S at 2.08 Å, 2 Nb at 2.44–2.89 Å, 2 K at 3.29–3.33 Å
S ×8 at 0.8948 0.6683 0.7307; neighbours 1 S at 2.08 Å, 1 Nb at 2.43 Å, 3 K at 3.18–3.69 Å
S ×8 at 0.7965 0.2371 0.7359; neighbours 1 Nb at 2.21 Å, 3 K at 3.24–3.31 Å
Volume 409.6 Å³ per formula unit, formation energy -354 kcal/mol

---

CuLa2TiO6
Space group P-1 (No. 2), 20 atoms in the conventional cell
Cell: a = 5.582 Å, b = 5.703 Å, c = 7.670 Å, α = 89.60 °, β = 89.84 °, γ = 86.48 °
La ×2 at 0.5028 0.5488 0.7493; neighbours 10 O at 2.40–3.32 Å
La ×2 at 0.9885 0.0447 0.7501; neighbours 12 O at 2.41–3.37 Å
Ti ×1 at 0.0000 0.5000 0.5000; neighbours 6 O at 1.92–1.98 Å
Ti ×1 at 0.5000 0.0000 0.0000; neighbours 6 O at 1.93–1.96 Å
Cu ×1 at 0.0000 0.5000 0.0000; neighbours 6 O at 1.98–2.28 Å
Cu ×1 at 0.5000 0.0000 0.5000; neighbours 6 O at 1.99–2.29 Å
O ×2 at 0.4195 0.9777 0.7519; neighbours 1 Ti at 1.96 Å, 1 Cu at 1.99 Å, 4 La at 2.41–3.32 Å
O ×2 at 0.0777 0.4791 0.7484; neighbours 1 Ti at 1.96 Å, 1 Cu at 1.98 Å, 4 La at 2.43–3.23 Å
O ×2 at 0.7888 0.7951 0.9589; neighbours 1 Ti at 1.96 Å, 1 Cu at 2.02 Å, 3 La at 2.45–2.75 Å
O ×2 at 0.7284 0.3147 0.5408; neighbours 1 Ti at 1.92 Å, 1 Cu at 2.29 Å, 4 La at 2.40–3.37 Å
O ×2 at 0.2034 0.2090 0.4593; neighbours 1 Ti at 1.98 Å, 1 Cu at 2.00 Å, 3 La at 2.46–2.72 Å
O ×2 at 0.3142 0.7306 0.0455; neighbours 1 Ti at 1.93 Å, 1 Cu at 2.28 Å, 4 La at 2.42–3.35 Å
Volume 121.8 Å³ per formula unit, formation energy -718 kcal/mol

---

ZrNi5
Space group F-43m (No. 216), 24 atoms in the conventional cell
Cell: a = 6.666 Å
Zr ×4 at 0.5000 0.5000 0.0000; neighbours 16 Ni at 2.77–2.89 Å
Ni ×4 at 0.2500 0.7500 0.7500; neighbours 12 Ni at 2.76 Å, 4 Zr at 2.89 Å
Ni ×16 at 0.6240 0.1240 0.1240; neighbours 9 Ni at 2.34–2.76 Å, 3 Zr at 2.77 Å
Volume 74.1 Å³ per formula unit, formation energy -46 kcal/mol
Same arrangement of atoms: PaPt5, CaAu5, PuPt5

---

Pb3In16Bi8S38
Space group P1 (No. 1), 65 atoms in the conventional cell
Cell: a = 7.620 Å, b = 14.603 Å, c = 14.826 Å, α = 114.18 °, β = 97.40 °, γ = 97.49 °
In: neighbours 6 S at 2.52–2.80 Å
Bi: neighbours 6 to 8 S at 2.63–3.41 Å
Pb: neighbours 8 S at 2.93–3.21 Å
S: neighbours 0 to 6 In at 2.52–2.80 Å, 0 to 3 Bi at 2.63–3.41 Å, 0 to 3 Pb at 2.93–3.21 Å
Volume 1461.6 Å³ per formula unit, formation energy -868 kcal/mol

---

Sr2GeSe4
Space group Ama2 (No. 40), 28 atoms in the conventional cell
Cell: a = 10.227 Å, b = 10.499 Å, c = 7.392 Å
Sr ×4 at 0.2500 0.1919 0.5547; neighbours 7 Se at 2.97–3.51 Å
Sr ×4 at 0.5000 0.0000 0.9998; neighbours 8 Se at 3.02–3.55 Å
Ge ×4 at 0.7500 0.2258 0.5373; neighbours 4 Se at 2.35 Å
Se ×4 at 0.2500 0.0756 0.1887; neighbours 1 Ge at 2.37 Å, 3 Sr at 2.97–3.02 Å
Se ×4 at 0.2500 0.9307 0.7660; neighbours 1 Ge at 2.36 Å, 4 Sr at 3.16–3.29 Å
Se ×8 at 0.4395 0.7818 0.3568; neighbours 1 Ge at 2.35 Å, 4 Sr at 3.10–3.55 Å
Volume 198.4 Å³ per formula unit, formation energy -245 kcal/mol

---

TmScRu2
Space group Fm-3m (No. 225), 16 atoms in the conventional cell
Cell: a = 6.515 Å
Tm ×4 at 0.0000 0.0000 0.0000; neighbours 8 Ru at 2.82 Å, 6 Sc at 3.26 Å, 12 Tm at 4.61 Å
Sc ×4 at 0.0000 0.5000 0.0000; neighbours 8 Ru at 2.82 Å, 6 Tm at 3.26 Å
Ru ×8 at 0.7500 0.7500 0.2500; neighbours 4 Tm at 2.82 Å, 4 Sc at 2.82 Å, 6 Ru at 3.26 Å
Volume 69.1 Å³ per formula unit, formation energy -40 kcal/mol
Same arrangement of atoms: LuRh2Zn, YbTbRh2, YbPd2Ag, ScCo2Ge